Crystal structures (calculated, ±0.05 eV/atom)

BaPdEu2O5
Space group P4/mbm (No. 127), 18 atoms in the conventional cell
Cell: a = 6.599 Å, c = 5.850 Å
Ba ×2; neighbours 10 O at 2.93–2.94 Å
Eu ×4; neighbours 8 O at 2.25–2.54 Å
Pd ×2; neighbours 4 O at 1.99 Å
O ×8; neighbours 1 Pd at 1.99 Å, 3 Eu at 2.25–2.54 Å, 2 Ba at 2.94 Å
O ×2; neighbours 4 Eu at 2.44 Å, 2 Ba at 2.93 Å
Volume 127.4 Å³ per formula unit, formation energy -2.769 eV/atom
Same arrangement of atoms: CsK2PdF5, BaEu2PtO5, BaPdHo2O5, BaPdPr2O5

KLiCoO2
Space group C2/m (No. 12), 20 atoms in the conventional cell
Cell: a = 10.723 Å, b = 3.326 Å, c = 8.211 Å, β = 120.50 °
K ×4; neighbours 7 O at 2.82–2.99 Å
Li ×4; neighbours 4 O at 1.92–2.08 Å
Co ×4; neighbours 4 O at 1.96–2.08 Å
O ×4; neighbours 2 Co at 1.97 Å, 1 Li at 2.08 Å, 5 K at 2.82–2.99 Å
O ×4; neighbours 3 Li at 1.92–1.95 Å, 2 Co at 1.96–2.08 Å, 2 K at 2.82 Å
Volume 63.1 Å³ per formula unit, formation energy -1.574 eV/atom

SrSc4Si5O17
Space group P2_1/m (No. 11), 54 atoms in the conventional cell
Cell: a = 5.260 Å, b = 19.155 Å, c = 6.542 Å, β = 106.48 °
Sr ×2; neighbours 8 O at 2.52–2.92 Å
Sc ×4; neighbours 6 O at 2.08–2.21 Å
Sc ×4; neighbours 6 O at 2.06–2.22 Å
Si ×2; neighbours 4 O at 1.61–1.63 Å
Si ×4; neighbours 4 O at 1.60–1.66 Å
Si ×4; neighbours 4 O at 1.60–1.64 Å
O ×2; neighbours 1 Si at 1.62 Å, 2 Sc at 2.15 Å, 1 Sr at 2.73 Å
O ×2; neighbours 1 Si at 1.61 Å, 2 Sc at 2.22 Å, 1 Sr at 2.69 Å
O ×4; neighbours 2 Si at 1.63–1.66 Å, 1 Sr at 2.92 Å
O ×4; neighbours 1 Si at 1.60 Å, 1 Sc at 2.06 Å, 1 Sr at 2.52 Å
O ×4; neighbours 1 Si at 1.62 Å, 2 Sc at 2.08–2.16 Å
O ×4; neighbours 1 Si at 1.63 Å, 2 Sc at 2.10–2.21 Å
O ×4; neighbours 1 Si at 1.61 Å, 1 Sc at 2.06 Å, 1 Sr at 2.61 Å
O ×4; neighbours 1 Si at 1.63 Å, 2 Sc at 2.08–2.11 Å
O ×2; neighbours 2 Si at 1.60 Å
O ×4; neighbours 1 Si at 1.64 Å, 2 Sc at 2.09–2.11 Å
Volume 316.0 Å³ per formula unit, formation energy -3.561 eV/atom

MgTi
Space group Pmmn (No. 59), 16 atoms in the conventional cell
Cell: a = 4.811 Å, b = 12.633 Å, c = 5.149 Å
Mg ×2; neighbours 6 Mg at 3.04–3.07 Å, 6 Ti at 3.08–3.13 Å
Mg ×4; neighbours 7 Ti at 2.89–3.03 Å, 5 Mg at 3.01–3.39 Å
Mg ×2; neighbours 6 Mg at 3.01–3.16 Å, 6 Ti at 3.03–3.19 Å
Ti ×4; neighbours 5 Ti at 2.83–3.46 Å, 7 Mg at 2.89–3.12 Å
Ti ×4; neighbours 6 Ti at 2.83–3.04 Å, 6 Mg at 2.93–3.19 Å
Volume 39.1 Å³ per formula unit, formation energy 0.194 eV/atom